## Relaxed crystal structure (computed, ±1.2 kcal/mol per atom)

### YbPdCu4
Space group F-43m (No. 216), 24 atoms in the conventional cell
Cell: a = 6.985 Å
Yb ×4; neighbours 12 Cu at 2.90 Å, 4 Pd at 3.02 Å
Cu ×16; neighbours 6 Cu at 2.45–2.48 Å, 3 Pd at 2.89 Å, 3 Yb at 2.90 Å
Pd ×4; neighbours 12 Cu at 2.89 Å, 4 Yb at 3.02 Å
Volume 85.2 Å³ per formula unit, formation energy -37 kcal/mol